## Relaxed crystal structures (calculated, from a machine-learned potential, ±5 kJ/mol per atom)

Sr3CrN4
Space group Pbca (No. 61), 64 atoms in the conventional cell
Cell: a = 9.521 Å, b = 11.170 Å, c = 10.176 Å
Sr ×8 at 0.0280 0.6056 0.3715; neighbours 6 N at 2.49–2.92 Å
Sr ×8 at 0.6956 0.6131 0.7179; neighbours 7 N at 2.59–3.32 Å
Sr ×8 at 0.3711 0.6452 0.4737; neighbours 7 N at 2.52–3.44 Å
Cr ×8 at 0.1942 0.6112 0.0993; neighbours 4 N at 1.73–1.76 Å
N ×8 at 0.2848 0.6724 0.2333; neighbours 1 Cr at 1.75 Å, 6 Sr at 2.59–3.44 Å
N ×8 at 0.3115 0.9674 0.4974; neighbours 1 Cr at 1.76 Å, 5 Sr at 2.52–3.32 Å
N ×8 at 0.1191 0.7224 0.0035; neighbours 1 Cr at 1.73 Å, 4 Sr at 2.50–2.84 Å
N ×8 at 0.0662 0.5087 0.1542; neighbours 1 Cr at 1.76 Å, 5 Sr at 2.49–2.95 Å
Volume 135.3 Å³ per formula unit, formation energy -709 kJ/mol

Sr9Cr2N8
Space group C2/m (No. 12), 38 atoms in the conventional cell
Cell: a = 19.871 Å, b = 5.209 Å, c = 8.362 Å, β = 111.91 °
Sr ×2 at 0.5000 0.0000 0.5000; neighbours 2 N at 2.51 Å
Sr ×4 at 0.0387 0.0000 0.2385; neighbours 5 N at 2.61–2.97 Å
Sr ×4 at 0.3263 0.0000 0.5513; neighbours 5 N at 2.62–2.88 Å
Sr ×4 at 0.4124 0.0000 0.0107; neighbours 4 N at 2.51–2.67 Å
Sr ×4 at 0.3047 0.5000 0.1767; neighbours 4 N at 2.67–2.82 Å
Cr ×4 at 0.1922 0.0000 0.1972; neighbours 3 N at 1.72–1.74 Å
N ×4 at 0.1133 0.0000 0.0133; neighbours 1 Cr at 1.74 Å, 5 Sr at 2.65–2.97 Å
N ×4 at 0.1840 0.0000 0.3943; neighbours 1 Cr at 1.72 Å, 4 Sr at 2.64–2.69 Å
N ×4 at 0.2770 0.0000 0.1811; neighbours 1 Cr at 1.74 Å, 4 Sr at 2.67–2.88 Å
N ×4 at 0.0368 0.5000 0.2435; neighbours 6 Sr at 2.51–2.67 Å
Volume 401.5 Å³ per formula unit, formation energy -1397 kJ/mol

SrCr2N4
Space group Pa-3 (No. 205), 84 atoms in the conventional cell
Cell: a = 10.361 Å
Sr ×4 at 0.0000 0.0000 0.5000; neighbours 12 N at 2.96–3.11 Å
Sr ×8 at 0.6216 0.3784 0.8784; neighbours 9 N at 2.60–3.12 Å
Cr ×24 at 0.8805 0.2017 0.8579; neighbours 4 N at 1.76–1.83 Å
N ×24 at 0.8640 0.3537 0.7762; neighbours 2 Cr at 1.76–1.80 Å, 3 Sr at 2.74–3.12 Å
N ×24 at 0.9177 0.2275 0.0213; neighbours 2 Cr at 1.76–1.83 Å, 2 Sr at 2.60–2.96 Å
Volume 92.7 Å³ per formula unit, formation energy -265 kJ/mol
Same arrangement of atoms: BaGa2S4, BaAl2S4, BaV2N4, CaB2S4

Sr3Cr2N4
Space group Pnna (No. 52), 36 atoms in the conventional cell
Cell: a = 5.839 Å, b = 9.973 Å, c = 9.509 Å
Sr ×8 at 0.1157 0.6567 0.4165; neighbours 6 N at 2.50–3.17 Å
Sr ×4 at 0.2500 0.0000 0.4036; neighbours 6 N at 2.68–2.87 Å
Cr ×4 at 0.2500 0.0000 0.7354; neighbours 4 N at 1.87 Å, 2 Cr at 2.56 Å
Cr ×4 at 0.1565 0.7500 0.7500; neighbours 4 N at 1.95–1.97 Å, 2 Cr at 2.56 Å
N ×8 at 0.3614 0.8537 0.6304; neighbours 2 Cr at 1.88–1.95 Å, 5 Sr at 2.50–3.17 Å
N ×8 at 0.0163 0.9111 0.8328; neighbours 2 Cr at 1.87–1.97 Å, 4 Sr at 2.55–2.87 Å
Volume 138.4 Å³ per formula unit, formation energy -638 kJ/mol

SrCrN2
Space group P2_1/c (No. 14), 16 atoms in the conventional cell
Cell: a = 5.954 Å, b = 7.381 Å, c = 5.805 Å, β = 113.27 °
Sr ×4 at 0.8325 0.9307 0.1845; neighbours 9 N at 2.57–3.36 Å
Cr ×4 at 0.6119 0.3627 0.0774; neighbours 4 N at 1.79–1.86 Å, 1 Cr at 2.40 Å
N ×4 at 0.7234 0.9035 0.5717; neighbours 2 Cr at 1.85 Å, 4 Sr at 2.57–3.36 Å
N ×4 at 0.7199 0.2832 0.3945; neighbours 2 Cr at 1.79 Å, 5 Sr at 2.62–3.32 Å
Volume 58.6 Å³ per formula unit, formation energy -292 kJ/mol

Sr4CrN4
Space group Pnma (No. 62), 36 atoms in the conventional cell
Cell: a = 11.620 Å, b = 5.222 Å, c = 11.569 Å
Sr ×4 at 0.0544 0.2500 0.8886; neighbours 5 N at 2.56–2.67 Å
Sr ×4 at 0.2271 0.2500 0.5212; neighbours 5 N at 2.47–3.42 Å
Sr ×4 at 0.3642 0.2500 0.8352; neighbours 4 N at 2.42–2.73 Å
Sr ×4 at 0.4080 0.2500 0.1840; neighbours 6 N at 2.60–3.08 Å
Cr ×4 at 0.1334 0.2500 0.1456; neighbours 3 N at 1.71–1.76 Å
N ×4 at 0.9915 0.2500 0.1077; neighbours 1 Cr at 1.71 Å, 5 Sr at 2.60–3.42 Å
N ×4 at 0.2329 0.2500 0.0309; neighbours 1 Cr at 1.76 Å, 5 Sr at 2.65–2.73 Å
N ×4 at 0.1718 0.2500 0.2905; neighbours 1 Cr at 1.73 Å, 5 Sr at 2.69–3.08 Å
N ×4 at 0.5725 0.2500 0.8322; neighbours 5 Sr at 2.42–2.63 Å
Volume 175.5 Å³ per formula unit, formation energy -679 kJ/mol

* * *

## Relaxed crystal structure (±0.05 eV/atom)

Sr8Cr3N8
Space group C2/m (No. 12), 38 atoms in the conventional cell
Cell: a = 18.926 Å, b = 5.278 Å, c = 7.551 Å, β = 106.57 °
Sr ×4 at 0.0297 0.0000 0.2674; neighbours 5 N at 2.65–2.85 Å
Sr ×4 at 0.3330 0.0000 0.5306; neighbours 5 N at 2.62–2.75 Å
Sr ×4 at 0.4036 0.0000 0.0445; neighbours 5 N at 2.52–3.16 Å
Sr ×4 at 0.3028 0.5000 0.1988; neighbours 5 N at 2.67–2.76 Å
Cr ×2 at 0.0000 0.5000 0.5000; neighbours 2 N at 1.80 Å
Cr ×4 at 0.1874 0.0000 0.2033; neighbours 3 N at 1.72–1.75 Å
N ×4 at 0.1072 0.0000 0.0163; neighbours 1 Cr at 1.75 Å, 5 Sr at 2.67–2.85 Å
N ×4 at 0.1812 0.0000 0.4263; neighbours 1 Cr at 1.72 Å, 5 Sr at 2.68–2.77 Å
N ×4 at 0.2740 0.0000 0.1661; neighbours 1 Cr at 1.74 Å, 5 Sr at 2.66–2.85 Å
N ×4 at 0.0265 0.5000 0.2887; neighbours 1 Cr at 1.80 Å, 5 Sr at 2.52–3.16 Å
Volume 361.5 Å³ per formula unit, formation energy -0.789 eV/atom